# Crystal structures (calculated, from a machine-learned potential, ±1.2 kcal/mol per atom)

BaMg6Y
Space group Pbam (No. 55), 16 atoms in the conventional cell
Cell: a = 9.766 Å, b = 9.801 Å, c = 4.777 Å
Ba ×2 at 0.0000 0.5000 0.5000; neighbours 12 Mg at 3.46–3.56 Å, 2 Ba at 4.78 Å, 4 Y at 4.88–4.90 Å
Y ×2 at 0.0000 0.0000 0.5000; neighbours 12 Mg at 3.29–3.46 Å, 4 Ba at 4.88–4.90 Å
Mg ×4 at 0.7502 0.7499 0.5000; neighbours 8 Mg at 3.41–3.44 Å, 2 Ba at 3.46 Å, 2 Y at 3.46 Å
Mg ×4 at 0.7310 0.4985 0.0000; neighbours 6 Mg at 3.20–3.44 Å, 2 Y at 3.29 Å, 2 Ba at 3.55 Å
Mg ×4 at 0.0017 0.7690 0.0000; neighbours 6 Mg at 3.20–3.43 Å, 2 Y at 3.29 Å, 2 Ba at 3.56 Å
Volume 228.6 Å³ per formula unit, formation energy 2 kcal/mol

BaO10
Space group P2_1/c (No. 14), 44 atoms in the conventional cell
Cell: a = 11.815 Å, b = 7.157 Å, c = 9.090 Å, β = 103.15 °
Ba ×4 at 0.1303 0.3382 0.1969; neighbours 12 O at 2.62–3.52 Å
O ×4 at 0.0560 0.9724 0.1869; neighbours 1 O at 1.32 Å, 2 Ba at 2.76–2.82 Å
O ×4 at 0.2297 0.2009 0.9901; neighbours 1 O at 1.40 Å, 2 Ba at 2.62–2.67 Å
O ×4 at 0.7542 0.3308 0.0648; neighbours 1 O at 1.21 Å
O ×4 at 0.3417 0.4620 0.3676; neighbours 1 O at 1.30 Å, 1 Ba at 2.77 Å
O ×4 at 0.4303 0.0623 0.3283; neighbours 1 O at 1.21 Å
O ×4 at 0.9768 0.1819 0.3994; neighbours 1 O at 1.37 Å, 3 Ba at 2.81–3.07 Å
O ×4 at 0.6642 0.6090 0.5024; neighbours 2 O at 1.30–1.40 Å, 1 Ba at 3.24 Å
O ×4 at 0.3024 0.6536 0.0629; neighbours 1 O at 1.21 Å, 1 Ba at 3.44 Å
O ×4 at 0.9135 0.3421 0.3993; neighbours 2 O at 1.32–1.37 Å, 2 Ba at 3.48–3.52 Å
O ×4 at 0.5331 0.4079 0.1873; neighbours 1 O at 1.21 Å
Volume 187.1 Å³ per formula unit, formation energy -122 kcal/mol

K2PtP4BrO11
Space group P1 (No. 1), 38 atoms in the conventional cell
Cell: a = 9.196 Å, b = 9.646 Å, c = 9.948 Å, α = 67.87 °, β = 79.41 °, γ = 63.58 °
K ×1 at 0.3318 0.2997 0.3781; neighbours 5 O at 2.50–3.53 Å
K ×1 at 0.7106 0.7375 0.6230; neighbours 5 O at 2.61–3.11 Å
K ×1 at 0.8191 0.4322 0.1957; neighbours 5 O at 2.58–3.30 Å, 2 Br at 3.53–3.57 Å
K ×1 at 0.1880 0.6789 0.7476; neighbours 6 O at 2.58–2.97 Å, 1 Br at 4.15 Å
P ×1 at 0.2226 0.6915 0.1222; neighbours 3 O at 1.47–1.69 Å
P ×1 at 0.4795 0.1987 0.0169; neighbours 4 O at 1.45–1.68 Å, 1 P at 2.35 Å
P ×1 at 0.8448 0.0394 0.6739; neighbours 4 O at 1.45–1.73 Å, 1 P at 2.40 Å
P ×1 at 0.8982 0.9733 0.2923; neighbours 3 O at 1.46–1.60 Å
P ×1 at 0.5931 0.3880 0.8846; neighbours 4 O at 1.45–1.60 Å, 1 P at 2.35 Å
P ×1 at 0.5143 0.6836 0.9367; neighbours 4 O at 1.47–1.65 Å
P ×1 at 0.1754 0.0174 0.3451; neighbours 4 O at 1.47–1.64 Å
P ×1 at 0.0737 0.1081 0.5900; neighbours 4 O at 1.45–1.61 Å, 1 P at 2.40 Å
Pt ×1 at 0.0055 0.9526 0.0606; neighbours 2 Br at 2.37–2.61 Å
Pt ×1 at 0.2744 0.9954 0.0539; neighbours 3 O at 2.15–2.26 Å, 1 Br at 2.40 Å
Br ×1 at 0.8462 0.8149 0.0625; neighbours 1 Pt at 2.37 Å, 2 K at 3.53–4.15 Å
Br ×1 at 0.0374 0.2297 0.9396; neighbours 2 Pt at 2.40–2.61 Å, 1 K at 3.57 Å
O ×1 at 0.2280 0.6159 0.2811; neighbours 1 P at 1.47 Å, 1 K at 2.58 Å
O ×1 at 0.4708 0.0706 0.9735; neighbours 1 P at 1.49 Å, 1 Pt at 2.15 Å
O ×1 at 0.2136 0.6176 0.0204; neighbours 1 P at 1.47 Å, 1 K at 2.58 Å
O ×1 at 0.4090 0.2219 0.1544; neighbours 1 P at 1.45 Å, 1 K at 2.50 Å
O ×1 at 0.8787 0.8844 0.6529; neighbours 1 P at 1.47 Å, 2 K at 2.63–2.73 Å
O ×1 at 0.7971 0.1518 0.2477; neighbours 1 P at 1.48 Å, 1 K at 2.65 Å
O ×1 at 0.8374 0.8465 0.3708; neighbours 1 P at 1.46 Å, 1 K at 2.61 Å
O ×1 at 0.6954 0.1362 0.7344; neighbours 1 P at 1.45 Å
O ×1 at 0.6780 0.4449 0.7520; neighbours 1 P at 1.45 Å, 1 K at 2.75 Å
O ×1 at 0.6642 0.6953 0.9514; neighbours 1 P at 1.47 Å, 2 K at 2.79–3.11 Å
O ×1 at 0.5591 0.4864 0.9913; neighbours 2 P at 1.58–1.64 Å, 1 K at 3.16 Å
O ×1 at 0.4240 0.7670 0.8000; neighbours 1 P at 1.48 Å, 2 K at 2.85 Å
O ×1 at 0.0989 0.1974 0.2809; neighbours 1 P at 1.47 Å, 2 K at 2.58–3.14 Å
O ×1 at 0.2025 0.9767 0.5168; neighbours 2 P at 1.61–1.64 Å, 2 K at 2.97–3.53 Å
O ×1 at 0.1286 0.2292 0.5860; neighbours 1 P at 1.45 Å, 1 K at 2.62 Å
O ×1 at 0.3322 0.9193 0.2825; neighbours 1 P at 1.50 Å, 1 Pt at 2.20 Å
O ×1 at 0.4258 0.3773 0.8780; neighbours 2 P at 1.60–1.68 Å, 1 K at 2.73 Å
O ×1 at 0.9025 0.1638 0.5267; neighbours 2 P at 1.59–1.68 Å, 1 K at 3.30 Å
O ×1 at 0.3926 0.7271 0.0733; neighbours 2 P at 1.65–1.69 Å, 1 Pt at 2.26 Å
O ×1 at 0.6615 0.2023 0.9892; neighbours 2 P at 1.59–1.66 Å
O ×1 at 0.0226 0.0040 0.7422; neighbours 2 P at 1.59–1.73 Å, 1 K at 2.79 Å
O ×1 at 0.0600 0.9265 0.3691; neighbours 2 P at 1.59 Å
Volume 366.0 Å³ per formula unit, formation energy -846 kcal/mol

TiS2
Space group P-3m1 (No. 164), 3 atoms in the conventional cell
Cell: a = 3.388 Å, c = 5.682 Å
Ti ×1 at 0.0000 0.0000 0.0000; neighbours 6 S at 2.42 Å
S ×2 at 0.6667 0.3333 0.2494; neighbours 3 Ti at 2.42 Å
Volume 56.5 Å³ per formula unit, formation energy -98 kcal/mol
Same arrangement of atoms: VCl2, CoCl2, CrSe2, SnS2


# Crystal structures (±0.7 kcal/mol per atom)

KNdDySbO6
Space group F-43m (No. 216), 40 atoms in the conventional cell
Cell: a = 8.232 Å
K ×4 at 0.5000 0.0000 0.0000; neighbours 12 O at 2.91 Å
Nd ×4 at 0.5000 0.0000 0.5000; neighbours 12 O at 2.91 Å
Dy ×4 at 0.7500 0.2500 0.7500; neighbours 6 O at 2.17 Å
Sb ×4 at 0.2500 0.7500 0.2500; neighbours 6 O at 1.95 Å
O ×24 at 0.5133 0.2500 0.2500; neighbours 1 Sb at 1.95 Å, 1 Dy at 2.17 Å, 2 Nd at 2.91 Å, 2 K at 2.91 Å
Volume 139.5 Å³ per formula unit, formation energy -626 kcal/mol

---

FeNb2S4
Space group P-3m1 (No. 164), 7 atoms in the conventional cell
Cell: a = 3.313 Å, c = 12.162 Å
Nb ×2 at 0.0000 0.0000 0.7428; neighbours 6 S at 2.46–2.50 Å
Fe ×1 at 0.0000 0.0000 0.0000; neighbours 6 S at 2.44 Å
S ×2 at 0.3333 0.6667 0.3843; neighbours 3 Nb at 2.46 Å
S ×2 at 0.6667 0.3333 0.8754; neighbours 3 Fe at 2.44 Å, 3 Nb at 2.50 Å
Volume 115.6 Å³ per formula unit, formation energy -170 kcal/mol